Crystal structures (calculated, machine-learned potential, ±0.05 eV per atom)

### Mg14ZnVO16
Space group Pmmm (No. 47), 32 atoms in the conventional cell
Cell: a = 4.201 Å, b = 8.398 Å, c = 8.400 Å
Mg ×1 at 0.0000 0.5000 0.5000; neighbours 6 O at 2.07–2.10 Å
Mg ×1 at 0.0000 0.5000 0.0000; neighbours 6 O at 2.06–2.10 Å
Mg ×2 at 0.5000 0.0000 0.7488; neighbours 6 O at 2.09–2.11 Å
Mg ×2 at 0.5000 0.5000 0.7499; neighbours 6 O at 2.10 Å
Mg ×2 at 0.5000 0.2502 0.5000; neighbours 6 O at 2.10 Å
Mg ×2 at 0.5000 0.2511 0.0000; neighbours 6 O at 2.09–2.11 Å
Mg ×4 at 0.0000 0.2507 0.7494; neighbours 6 O at 2.09 Å
V ×1 at 0.0000 0.0000 0.0000; neighbours 6 O at 2.10–2.13 Å
Zn ×1 at 0.0000 0.0000 0.5000; neighbours 6 O at 2.08–2.13 Å
O ×2 at 0.0000 0.2535 0.5000; neighbours 5 Mg at 2.07–2.10 Å, 1 Zn at 2.13 Å
O ×2 at 0.0000 0.2542 0.0000; neighbours 5 Mg at 2.06–2.11 Å, 1 V at 2.13 Å
O ×4 at 0.5000 0.2493 0.7501; neighbours 6 Mg at 2.09 Å
O ×1 at 0.5000 0.0000 0.5000; neighbours 4 Mg at 2.09 Å, 2 Zn at 2.10 Å
O ×1 at 0.5000 0.0000 0.0000; neighbours 2 V at 2.10 Å, 4 Mg at 2.11 Å
O ×1 at 0.5000 0.5000 0.5000; neighbours 6 Mg at 2.10 Å
O ×1 at 0.5000 0.5000 0.0000; neighbours 6 Mg at 2.09 Å
O ×2 at 0.0000 0.0000 0.7480; neighbours 1 Zn at 2.08 Å, 4 Mg at 2.10 Å, 1 V at 2.12 Å
O ×2 at 0.0000 0.5000 0.7499; neighbours 6 Mg at 2.09 Å
Volume 296.4 Å³ per formula unit, formation energy -95.07 eV per formula unit

---

### Li8Mn3Fe5B8O24
Space group P1 (No. 1), 48 atoms in the conventional cell
Cell: a = 5.148 Å, b = 5.151 Å, c = 20.232 Å, α = 90.79 °, β = 90.59 °, γ = 119.85 °
Li ×1 at 0.3467 0.3252 0.6676; neighbours 4 O at 1.88–2.00 Å
Li ×1 at 0.3243 0.3447 0.9160; neighbours 4 O at 1.87–2.01 Å
Li ×1 at 0.3473 0.3228 0.1669; neighbours 4 O at 1.85–2.01 Å
Li ×1 at 0.3223 0.3427 0.4178; neighbours 4 O at 1.87–2.01 Å
Li ×1 at 0.6654 0.6540 0.7933; neighbours 4 O at 1.91–2.03 Å
Li ×1 at 0.6532 0.6639 0.5430; neighbours 4 O at 1.89–2.04 Å
Li ×1 at 0.6638 0.6497 0.2934; neighbours 4 O at 1.91–2.01 Å
Li ×1 at 0.6555 0.6662 0.0407; neighbours 4 O at 1.89–2.04 Å
Mn ×1 at 0.9946 0.3298 0.5585; neighbours 5 O at 2.05–2.25 Å
Mn ×1 at 0.9988 0.3349 0.0571; neighbours 5 O at 2.05–2.24 Å
Mn ×1 at 0.6735 0.9962 0.1841; neighbours 5 O at 2.06–2.23 Å
Fe ×1 at 0.0004 0.6839 0.9316; neighbours 5 O at 1.98–2.20 Å
Fe ×1 at 0.9971 0.6814 0.4336; neighbours 5 O at 1.98–2.20 Å
Fe ×1 at 0.6798 0.9950 0.6841; neighbours 5 O at 1.97–2.20 Å
Fe ×1 at 0.3279 0.0019 0.8071; neighbours 5 O at 1.96–2.23 Å
Fe ×1 at 0.3228 0.9980 0.3090; neighbours 5 O at 1.96–2.23 Å
B ×1 at 0.6630 0.0013 0.9347; neighbours 3 O at 1.38 Å
B ×1 at 0.6600 0.9986 0.4364; neighbours 3 O at 1.38 Å
B ×1 at 0.9950 0.3312 0.8114; neighbours 3 O at 1.38 Å
B ×1 at 0.9931 0.3287 0.3133; neighbours 3 O at 1.38 Å
B ×1 at 0.0013 0.6628 0.6876; neighbours 3 O at 1.38 Å
B ×1 at 0.9997 0.6587 0.1880; neighbours 3 O at 1.37–1.39 Å
B ×1 at 0.3333 0.9974 0.5628; neighbours 3 O at 1.37–1.39 Å
B ×1 at 0.3362 0.0005 0.0607; neighbours 3 O at 1.37–1.39 Å
O ×1 at 0.7450 0.0652 0.7921; neighbours 1 B at 1.38 Å, 1 Li at 1.95 Å, 2 Fe at 2.03–2.20 Å
O ×1 at 0.7434 0.0633 0.2936; neighbours 1 B at 1.38 Å, 1 Li at 1.96 Å, 1 Fe at 2.05 Å, 1 Mn at 2.23 Å
O ×1 at 0.9329 0.2578 0.9492; neighbours 1 B at 1.38 Å, 1 Li at 1.96 Å, 1 Fe at 2.08 Å, 1 Mn at 2.21 Å
O ×1 at 0.4156 0.0223 0.9157; neighbours 1 B at 1.38 Å, 1 Li at 1.94 Å, 2 Fe at 2.01–2.23 Å
O ×1 at 0.9302 0.2553 0.4507; neighbours 1 B at 1.38 Å, 1 Li at 1.96 Å, 1 Fe at 2.08 Å, 1 Mn at 2.20 Å
O ×1 at 0.4126 0.0194 0.4175; neighbours 1 B at 1.38 Å, 1 Li at 1.94 Å, 2 Fe at 2.01–2.23 Å
O ×1 at 0.9729 0.5830 0.8257; neighbours 1 B at 1.38 Å, 1 Li at 1.91 Å, 2 Fe at 2.06–2.18 Å
O ×1 at 0.3610 0.2750 0.5699; neighbours 1 B at 1.37 Å, 2 Li at 1.90–2.00 Å, 1 Mn at 2.05 Å
O ×1 at 0.9711 0.5807 0.3277; neighbours 1 B at 1.39 Å, 1 Li at 1.91 Å, 2 Fe at 2.05–2.19 Å
O ×1 at 0.3643 0.2778 0.0683; neighbours 1 B at 1.37 Å, 2 Li at 1.90–2.01 Å, 1 Mn at 2.05 Å
O ×1 at 0.2703 0.3494 0.8177; neighbours 1 B at 1.38 Å, 2 Li at 1.93–2.01 Å, 1 Fe at 1.96 Å
O ×1 at 0.2689 0.3479 0.3195; neighbours 1 B at 1.38 Å, 2 Li at 1.93–2.01 Å, 1 Fe at 1.96 Å
O ×1 at 0.7243 0.6395 0.6945; neighbours 1 B at 1.38 Å, 2 Li at 1.88–2.03 Å, 1 Fe at 1.97 Å
O ×1 at 0.7208 0.6256 0.1956; neighbours 1 B at 1.37 Å, 2 Li at 1.85–2.01 Å, 1 Mn at 2.06 Å
O ×1 at 0.6390 0.7242 0.9415; neighbours 1 B at 1.38 Å, 2 Li at 1.87–2.04 Å, 1 Fe at 1.98 Å
O ×1 at 0.0219 0.4156 0.6685; neighbours 1 B at 1.38 Å, 1 Li at 1.95 Å, 1 Fe at 2.03 Å, 1 Mn at 2.25 Å
O ×1 at 0.6363 0.7218 0.4436; neighbours 1 B at 1.38 Å, 2 Li at 1.87–2.04 Å, 1 Fe at 1.98 Å
O ×1 at 0.0337 0.4211 0.1667; neighbours 1 B at 1.38 Å, 1 Li at 1.92 Å, 2 Mn at 2.09–2.24 Å
O ×1 at 0.5772 0.9615 0.5781; neighbours 1 B at 1.39 Å, 1 Li at 1.89 Å, 1 Mn at 2.09 Å, 1 Fe at 2.19 Å
O ×1 at 0.5793 0.9633 0.0761; neighbours 1 B at 1.39 Å, 1 Li at 1.89 Å, 2 Mn at 2.10–2.22 Å
O ×1 at 0.0659 0.7541 0.5415; neighbours 1 B at 1.38 Å, 1 Li at 1.94 Å, 1 Mn at 2.06 Å, 1 Fe at 2.20 Å
O ×1 at 0.0683 0.7575 0.0395; neighbours 1 B at 1.38 Å, 1 Li at 1.94 Å, 1 Mn at 2.06 Å, 1 Fe at 2.20 Å
O ×1 at 0.2579 0.9343 0.7013; neighbours 1 B at 1.39 Å, 1 Li at 1.96 Å, 2 Fe at 2.07–2.16 Å
O ×1 at 0.2509 0.9338 0.2029; neighbours 1 B at 1.39 Å, 1 Li at 1.96 Å, 1 Mn at 2.07 Å, 1 Fe at 2.17 Å
Volume 465.2 Å³ per formula unit, formation energy -112.25 eV per formula unit

---

### Na2MgSiGeS2O12
Space group Cc (No. 9), 228 atoms in the conventional cell
Cell: a = 15.179 Å, b = 8.502 Å, c = 21.726 Å, β = 92.75 °
Na ×4 at 0.3017 0.3216 0.2402; neighbours 7 O at 2.21–2.83 Å
Na ×4 at 0.4836 0.8215 0.6023; neighbours 8 O at 2.23–2.92 Å
Na ×4 at 0.0369 0.2885 0.9170; neighbours 7 O at 2.25–2.84 Å
Na ×4 at 0.4850 0.5358 0.5030; neighbours 5 O at 2.29–2.52 Å
Na ×4 at 0.1351 0.4585 0.8127; neighbours 6 O at 2.25–2.86 Å
Na ×4 at 0.3170 0.0019 0.1660; neighbours 6 O at 2.32–2.77 Å
Mg ×4 at 0.0257 0.0218 0.3557; neighbours 6 O at 1.95–2.48 Å
Mg ×4 at 0.1443 0.4917 0.6690; neighbours 5 O at 1.90–2.11 Å
Mg ×4 at 0.3425 0.0321 0.0241; neighbours 6 O at 1.95–2.22 Å
Si ×4 at 0.4913 0.2299 0.2507; neighbours 4 O at 1.59–1.73 Å
Si ×4 at 0.3072 0.6235 0.5919; neighbours 4 O at 1.57–1.70 Å
Si ×4 at 0.0000 0.6366 0.9342; neighbours 4 O at 1.56–1.74 Å
Ge ×4 at 0.4607 0.4638 0.6630; neighbours 5 O at 1.77–1.88 Å
Ge ×4 at 0.1922 0.5616 0.9807; neighbours 4 O at 1.69–1.81 Å
Ge ×4 at 0.3651 0.0156 0.3261; neighbours 5 O at 1.72–1.97 Å
S ×4 at 0.3503 0.6674 0.2643; neighbours 4 O at 1.43–1.52 Å
S ×4 at 0.1287 0.1566 0.2461; neighbours 4 O at 1.45–1.51 Å
S ×4 at 0.1689 0.1764 0.5773; neighbours 4 O at 1.44–1.55 Å
S ×4 at 0.0028 0.6782 0.5784; neighbours 4 O at 1.44–1.51 Å
S ×4 at 0.3424 0.7045 0.9157; neighbours 4 O at 1.43–1.52 Å
S ×4 at 0.2168 0.1343 0.9024; neighbours 4 O at 1.44–1.54 Å
O ×4 at 0.0195 0.8054 0.3155; neighbours 1 Si at 1.59 Å, 1 Mg at 2.04 Å, 2 Na at 2.35–2.85 Å
O ×4 at 0.4132 0.5990 0.3076; neighbours 1 S at 1.43 Å, 1 Mg at 2.07 Å
O ×4 at 0.1126 0.1484 0.3114; neighbours 1 S at 1.45 Å, 1 Mg at 1.99 Å
O ×4 at 0.4413 0.6469 0.7002; neighbours 1 Si at 1.67 Å, 1 Ge at 1.79 Å, 2 Na at 2.34–2.70 Å
O ×4 at 0.0637 0.9560 0.7147; neighbours 1 S at 1.51 Å, 1 Ge at 1.88 Å
O ×4 at 0.3885 0.3257 0.7008; neighbours 1 S at 1.52 Å, 1 Ge at 1.83 Å
O ×4 at 0.1925 0.2935 0.6232; neighbours 1 S at 1.44 Å, 1 Mg at 2.11 Å
O ×4 at 0.0677 0.5537 0.5934; neighbours 1 S at 1.47 Å, 1 Mg at 2.04 Å, 1 Na at 2.36 Å
O ×4 at 0.2520 0.5893 0.6495; neighbours 1 Si at 1.57 Å, 1 Mg at 1.90 Å, 1 Na at 2.21 Å
O ×4 at 0.1691 0.7469 0.0127; neighbours 1 S at 1.55 Å, 1 Ge at 1.76 Å
O ×4 at 0.2535 0.4380 0.0259; neighbours 1 Ge at 1.69 Å, 1 Si at 1.70 Å
O ×4 at 0.0147 0.2537 0.0187; neighbours 1 S at 1.44 Å, 2 Na at 2.27–2.52 Å
O ×4 at 0.3390 0.8250 0.9615; neighbours 1 S at 1.43 Å, 1 Mg at 2.22 Å
O ×4 at 0.2706 0.1379 0.9587; neighbours 1 S at 1.44 Å, 1 Mg at 1.97 Å
O ×4 at 0.4554 0.1063 0.9968; neighbours 1 Si at 1.57 Å, 1 Mg at 1.95 Å, 1 Na at 2.39 Å
O ×4 at 0.3394 0.2321 0.3517; neighbours 1 S at 1.49 Å, 1 Ge at 1.97 Å, 1 Na at 2.58 Å
O ×4 at 0.4540 0.9700 0.3752; neighbours 1 Si at 1.69 Å, 1 Ge at 1.72 Å, 1 Na at 2.55 Å
O ×4 at 0.2589 0.9829 0.3586; neighbours 1 S at 1.54 Å, 1 Ge at 1.81 Å
O ×4 at 0.4175 0.3989 0.4229; neighbours 1 S at 1.44 Å, 2 Na at 2.29–2.42 Å, 1 Mg at 2.48 Å
O ×4 at 0.0141 0.1867 0.4171; neighbours 1 Si at 1.56 Å, 1 Mg at 1.95 Å, 1 Na at 2.32 Å
O ×4 at 0.1297 0.9310 0.4127; neighbours 1 S at 1.46 Å, 1 Mg at 2.11 Å, 1 Na at 2.34 Å
O ×4 at 0.0795 0.1193 0.5823; neighbours 1 S at 1.45 Å, 2 Na at 2.30 Å
O ×4 at 0.0220 0.8042 0.6261; neighbours 1 S at 1.51 Å, 1 Ge at 1.85 Å
O ×4 at 0.4001 0.5120 0.5939; neighbours 1 Si at 1.70 Å, 1 Ge at 1.77 Å, 2 Na at 2.42–2.92 Å
O ×4 at 0.0633 0.3692 0.7170; neighbours 1 Si at 1.59 Å, 1 Mg at 1.95 Å, 2 Na at 2.42–2.75 Å
O ×4 at 0.1157 0.6797 0.7268; neighbours 1 S at 1.46 Å, 1 Mg at 2.09 Å, 2 Na at 2.65–2.83 Å
O ×4 at 0.2677 0.4163 0.7600; neighbours 1 S at 1.44 Å, 2 Na at 2.33–2.39 Å
O ×4 at 0.2583 0.6071 0.9159; neighbours 1 S at 1.52 Å, 1 Ge at 1.81 Å
O ×4 at 0.2109 0.2878 0.8742; neighbours 1 S at 1.44 Å, 2 Na at 2.25–2.84 Å
O ×4 at 0.0965 0.5262 0.9373; neighbours 1 Ge at 1.72 Å, 1 Si at 1.74 Å, 2 Na at 2.25–2.86 Å
O ×4 at 0.2332 0.9483 0.0752; neighbours 1 S at 1.44 Å, 1 Mg at 2.16 Å, 1 Na at 2.34 Å
O ×4 at 0.3376 0.1989 0.0863; neighbours 1 Si at 1.58 Å, 1 Mg at 1.96 Å, 2 Na at 2.23–2.44 Å
O ×4 at 0.4137 0.8824 0.0869; neighbours 1 S at 1.47 Å, 1 Mg at 2.12 Å, 2 Na at 2.53–2.75 Å
O ×4 at 0.4026 0.1064 0.2595; neighbours 1 Si at 1.73 Å, 1 Ge at 1.76 Å, 2 Na at 2.41–2.52 Å
O ×4 at 0.3350 0.8365 0.2760; neighbours 1 S at 1.48 Å, 1 Ge at 1.91 Å, 1 Na at 2.77 Å
O ×4 at 0.2163 0.1012 0.2329; neighbours 1 S at 1.45 Å, 2 Na at 2.28–2.32 Å
Volume 233.4 Å³ per formula unit, formation energy -40.75 eV per formula unit

---

### Nd6Ni2Si3
Space group Pm (No. 6), 22 atoms in the conventional cell
Cell: a = 11.586 Å, b = 4.304 Å, c = 11.696 Å, β = 117.11 °
Nd ×1 at 0.7511 0.0000 0.7335; neighbours 1 Ni at 2.64 Å, 3 Si at 2.95–3.06 Å, 11 Nd at 3.44–5.00 Å
Nd ×1 at 0.9962 0.0000 0.2129; neighbours 4 Ni at 2.86–3.15 Å, 2 Si at 3.03 Å, 12 Nd at 3.47–5.00 Å
Nd ×1 at 0.2346 0.0000 0.0315; neighbours 4 Ni at 2.86–3.25 Å, 2 Si at 3.10 Å, 11 Nd at 3.54–4.30 Å
Nd ×1 at 0.2545 0.5000 0.2801; neighbours 3 Ni at 2.69–2.88 Å, 1 Si at 3.12 Å, 10 Nd at 3.47–4.30 Å
Nd ×1 at 0.0079 0.5000 0.7786; neighbours 5 Ni at 2.94–3.19 Å, 1 Si at 3.22 Å, 11 Nd at 3.51–4.30 Å
Nd ×1 at 0.7687 0.5000 0.9707; neighbours 3 Ni at 2.95–3.18 Å, 3 Si at 3.11–3.18 Å, 11 Nd at 3.44–4.30 Å
Nd ×1 at 0.6262 0.0000 0.1298; neighbours 7 Si at 3.01–3.15 Å, 10 Nd at 3.66–4.30 Å
Nd ×1 at 0.5195 0.0000 0.3800; neighbours 6 Si at 3.02–3.15 Å, 1 Ni at 3.35 Å, 10 Nd at 3.49–4.30 Å
Nd ×1 at 0.8661 0.0000 0.4747; neighbours 6 Si at 3.04–3.16 Å, 1 Ni at 3.26 Å, 10 Nd at 3.60–4.30 Å
Nd ×1 at 0.3730 0.5000 0.8705; neighbours 5 Si at 3.02–3.14 Å, 2 Ni at 3.19 Å, 10 Nd at 3.65–4.30 Å
Nd ×1 at 0.4789 0.5000 0.6204; neighbours 5 Si at 3.02–3.23 Å, 2 Ni at 3.18 Å, 10 Nd at 3.54–4.30 Å
Nd ×1 at 0.1341 0.5000 0.5246; neighbours 3 Si at 3.01–3.32 Å, 4 Ni at 3.02–3.13 Å, 10 Nd at 3.60–4.30 Å
Si ×1 at 0.6698 0.5000 0.3248; neighbours 3 Si at 2.40 Å, 6 Nd at 3.01–3.04 Å
Si ×1 at 0.3260 0.0000 0.6730; neighbours 2 Ni at 2.38 Å, 1 Si at 2.48 Å, 6 Nd at 3.01 Å
Si ×1 at 0.5545 0.0000 0.8408; neighbours 1 Si at 2.48 Å, 8 Nd at 3.06–3.16 Å
Si ×1 at 0.7162 0.5000 0.5477; neighbours 1 Si at 2.41 Å, 8 Nd at 2.95–3.23 Å
Si ×1 at 0.8451 0.5000 0.2687; neighbours 1 Si at 2.40 Å, 8 Nd at 3.03–3.32 Å
Si ×1 at 0.4469 0.5000 0.1611; neighbours 1 Si at 2.41 Å, 8 Nd at 3.10–3.15 Å
Ni ×1 at 0.9628 0.0000 0.9555; neighbours 2 Ni at 2.41 Å, 7 Nd at 2.64–3.19 Å
Ni ×1 at 0.0491 0.5000 0.0462; neighbours 2 Ni at 2.41 Å, 7 Nd at 2.69–3.15 Å
Ni ×1 at 0.2688 0.0000 0.4491; neighbours 1 Si at 2.39 Å, 8 Nd at 2.88–3.35 Å
Ni ×1 at 0.1501 0.0000 0.7259; neighbours 1 Si at 2.38 Å, 8 Nd at 2.94–3.26 Å
Volume 259.6 Å³ per formula unit, formation energy -6.13 eV per formula unit